Relaxed crystal structure (computed, from a machine-learned potential, ±0.03 eV/atom)

### RbMoPClO5
Space group P4/nmm (No. 129), 18 atoms in the conventional cell, origin choice 2
Cell: a = 6.448 Å, c = 7.405 Å
Rb ×2 at 0.7500 0.2500 0.5000; neighbours 4 O at 3.02 Å, 4 Cl at 3.25 Å
Mo ×2 at 0.2500 0.2500 0.0905; neighbours 5 O at 1.66–2.03 Å, 1 Cl at 2.59 Å
P ×2 at 0.2500 0.7500 0.0000; neighbours 4 O at 1.53 Å
Cl ×2 at 0.7500 0.7500 0.5596; neighbours 1 Mo at 2.59 Å, 4 Rb at 3.25 Å
O ×8 at 0.9383 0.2500 0.1259; neighbours 1 P at 1.53 Å, 1 Mo at 2.03 Å, 1 Rb at 3.02 Å
O ×2 at 0.2500 0.2500 0.8666; neighbours 1 Mo at 1.66 Å
Volume 154.0 Å³ per formula unit, formation energy -2.269 eV/atom